## Relaxed crystal structure (computed, machine-learned potential, ±3 kJ/mol per atom)

Na6La2In2Si3S3O24
Space group P1 (No. 1), 120 atoms in the conventional cell
Cell: a = 8.916 Å, b = 9.119 Å, c = 22.622 Å, α = 88.76 °, β = 88.76 °, γ = 61.40 °
Na: neighbours 4 to 8 O at 2.21–3.04 Å
La: neighbours 7 to 9 O at 2.27–3.09 Å
In: neighbours 6 to 7 O at 1.97–2.82 Å
Si: neighbours 4 O at 1.59–1.70 Å
S: neighbours 4 O at 1.45–1.51 Å
O: neighbours 0 to 1 Si at 1.59–1.70 Å, 0 to 1 In at 1.97–2.82 Å, 0 to 3 Na at 2.21–3.04 Å, 0 to 2 La at 2.27–3.09 Å, 0 to 1 S at 1.45–1.51 Å
Volume 538.1 Å³ per formula unit, formation energy −9466 kJ/mol